# Crystal structures (calculated, machine-learned potential, ±0.05 eV/atom)

LiCa3As2H
Space group Pnma (No. 62), 28 atoms in the conventional cell
Cell: a = 11.342 Å, b = 4.245 Å, c = 11.814 Å
Li ×4; neighbours 1 H at 2.06 Å, 3 As at 2.52–2.55 Å
Ca ×4; neighbours 1 H at 2.33 Å, 5 As at 3.01–3.23 Å
Ca ×4; neighbours 1 H at 2.36 Å, 5 As at 3.06–3.10 Å
Ca ×4; neighbours 2 H at 2.38 Å, 4 As at 2.95–3.10 Å
As ×4; neighbours 2 Li at 2.52 Å, 7 Ca at 2.95–3.23 Å
As ×4; neighbours 1 Li at 2.55 Å, 7 Ca at 3.01–3.10 Å
H ×4; neighbours 1 Li at 2.06 Å, 4 Ca at 2.33–2.38 Å
Volume 142.2 Å³ per formula unit, formation energy −1.152 eV/atom

Ca2MnH2As2O8
Space group P2_1/c (No. 14), 30 atoms in the conventional cell
Cell: a = 5.661 Å, b = 12.705 Å, c = 5.303 Å, β = 105.09 °
Ca ×4; neighbours 6 O at 2.23–2.56 Å, 1 H at 2.37 Å
Mn ×2; neighbours 2 H at 1.64 Å, 4 O at 1.90–1.94 Å
As ×4; neighbours 4 O at 1.63–1.74 Å
H ×4; neighbours 1 Mn at 1.64 Å, 1 Ca at 2.37 Å
O ×4; neighbours 1 As at 1.72 Å, 1 Mn at 1.90 Å, 1 Ca at 2.51 Å
O ×4; neighbours 1 As at 1.74 Å, 1 Mn at 1.94 Å, 2 Ca at 2.54–2.56 Å
O ×4; neighbours 1 As at 1.63 Å, 1 Ca at 2.23 Å
O ×4; neighbours 1 As at 1.66 Å, 2 Ca at 2.29–2.43 Å
Volume 184.1 Å³ per formula unit, formation energy −1.804 eV/atom

Ca2MnH4As2O10
Space group P2_1/c (No. 14), 38 atoms in the conventional cell
Cell: a = 5.870 Å, b = 12.926 Å, c = 5.656 Å, β = 108.17 °
Ca ×4; neighbours 8 O at 2.36–2.94 Å
Mn ×2; neighbours 6 O at 2.14–2.25 Å
As ×4; neighbours 4 O at 1.66–1.70 Å
H ×4; neighbours 1 O at 1.00 Å
H ×4; neighbours 1 O at 0.98 Å
O ×4; neighbours 2 H at 0.98–1.00 Å, 1 Mn at 2.16 Å, 1 Ca at 2.40 Å
O ×4; neighbours 1 As at 1.70 Å, 1 Mn at 2.14 Å, 2 Ca at 2.43–2.94 Å
O ×4; neighbours 1 As at 1.70 Å, 1 Mn at 2.25 Å, 2 Ca at 2.47–2.53 Å
O ×4; neighbours 1 As at 1.66 Å, 1 Ca at 2.36 Å
O ×4; neighbours 1 As at 1.69 Å, 2 Ca at 2.46–2.50 Å
Volume 203.9 Å³ per formula unit, formation energy −2.014 eV/atom

CaZnMnH3As2O10
Space group P1 (No. 1), 18 atoms in the conventional cell
Cell: a = 5.453 Å, b = 5.490 Å, c = 7.312 Å, α = 111.28 °, β = 96.15 °, γ = 109.95 °
Ca ×1; neighbours 8 O at 2.38–2.87 Å
Mn ×1; neighbours 6 O at 1.88–2.17 Å
Zn ×1; neighbours 6 O at 2.04–2.16 Å
As ×1; neighbours 4 O at 1.65–1.72 Å
As ×1; neighbours 4 O at 1.66–1.71 Å
H ×1; neighbours 1 O at 1.02 Å
H ×1; neighbours 1 O at 1.00 Å
H ×1; neighbours 1 O at 1.02 Å
O ×1; neighbours 1 As at 1.68 Å, 1 Zn at 2.04 Å, 1 Ca at 2.39 Å
O ×1; neighbours 1 As at 1.72 Å, 1 Mn at 1.94 Å, 1 Ca at 2.52 Å
O ×1; neighbours 1 As at 1.67 Å, 1 Zn at 2.05 Å, 1 Ca at 2.38 Å
O ×1; neighbours 1 As at 1.71 Å, 1 Mn at 1.94 Å, 1 Ca at 2.51 Å
O ×1; neighbours 1 As at 1.70 Å, 1 Zn at 2.12 Å, 1 Mn at 2.16 Å, 1 Ca at 2.87 Å
O ×1; neighbours 1 As at 1.70 Å, 1 Zn at 2.10 Å, 1 Mn at 2.17 Å, 1 Ca at 2.83 Å
O ×1; neighbours 1 As at 1.65 Å, 1 Ca at 2.38 Å
O ×1; neighbours 1 As at 1.66 Å, 1 Ca at 2.40 Å
O ×1; neighbours 2 H at 1.02 Å, 1 Mn at 1.98 Å, 1 Zn at 2.16 Å
O ×1; neighbours 1 H at 1.00 Å, 1 Mn at 1.88 Å, 1 Zn at 2.05 Å
Volume 185.0 Å³ per formula unit, formation energy −1.835 eV/atom

CaH7AsO7
Space group Pbca (No. 61), 128 atoms in the conventional cell
Cell: a = 10.726 Å, b = 11.224 Å, c = 10.932 Å
Ca ×8; neighbours 6 O at 2.26–2.42 Å
As ×8; neighbours 4 O at 1.64–1.74 Å
H ×8; neighbours 1 O at 0.98 Å
H ×8; neighbours 1 O at 0.98 Å
H ×8; neighbours 1 O at 0.97 Å
H ×8; neighbours 1 O at 0.97 Å
H ×8; neighbours 1 O at 0.98 Å
H ×8; neighbours 1 O at 0.97 Å
H ×8; neighbours 1 O at 1.00 Å
O ×8; neighbours 2 H at 0.98 Å, 1 Ca at 2.42 Å
O ×8; neighbours 2 H at 0.97 Å, 1 Ca at 2.37 Å
O ×8; neighbours 2 H at 0.97 Å, 1 Ca at 2.34 Å
O ×8; neighbours 1 H at 1.00 Å, 1 As at 1.74 Å
O ×8; neighbours 1 As at 1.64 Å, 1 Ca at 2.26 Å
O ×8; neighbours 1 As at 1.68 Å, 1 Ca at 2.32 Å
O ×8; neighbours 1 As at 1.68 Å, 1 Ca at 2.32 Å
Volume 164.5 Å³ per formula unit, formation energy −1.559 eV/atom

CaH3AsO5
Space group Pbcn (No. 60), 80 atoms in the conventional cell
Cell: a = 6.881 Å, b = 7.911 Å, c = 15.990 Å
Ca ×8; neighbours 7 O at 2.33–2.66 Å
As ×8; neighbours 4 O at 1.65–1.73 Å
H ×8; neighbours 1 O at 0.99 Å
H ×8; neighbours 1 O at 0.97 Å
H ×8; neighbours 1 O at 0.97 Å
O ×8; neighbours 1 H at 0.99 Å, 1 As at 1.73 Å
O ×8; neighbours 1 As at 1.67 Å, 2 Ca at 2.35–2.45 Å
O ×8; neighbours 1 As at 1.65 Å, 1 Ca at 2.33 Å
O ×8; neighbours 1 As at 1.69 Å, 3 Ca at 2.39–2.66 Å
O ×8; neighbours 2 H at 0.97 Å, 1 Ca at 2.34 Å
Volume 108.8 Å³ per formula unit, formation energy −1.830 eV/atom